# Mixtures of solids and their lowest-energy products at 0 K (computed)

InI3 + SiI4: no products of lower energy found
CuBr2 + 2 Na ⟶ Cu + 2 NaBr   −140 ± 2 kcal/mol

---

BiCl3 + Cr -> Bi + CrCl3
Formation energies (eV): BiCl3 -4.02; Cr 0.00; Bi 0.00; CrCl3 -5.73.
ΔE = 1×(0.00) + 1×(-5.73) − 1×(-4.02) − 1×(0.00) = -1.71 ± 0.1 eV

TmCl3 + CCl3: no products of lower energy found

PdF2 + MgF2: no products of lower energy found

4 TaCl5 + 5 Cd -> 5 CdCl2 + 2 Ta2Cl5
Formation energies (eV): TaCl5 -9.0473; Cd 0.0000; CdCl2 -4.0870; Ta2Cl5 -10.4293.
ΔE = 5×(-4.0870) + 2×(-10.4293) − 4×(-9.0473) − 5×(0.0000) ≈ -5.10 ± 0.6 eV

Gd2Te3 + La2Te3: no products of lower energy found

SbCl5 + LuCl3: no products of lower energy found

BaCl2 + LuCl3: no products of lower energy found

Ce2Te3 + Dy -> 2 CeTe + DyTe
Formation energies (eV): Ce2Te3 -8.829; Dy 0.000; CeTe -3.423; DyTe -3.149.
ΔE = 2×(-3.423) + 1×(-3.149) − 1×(-8.829) − 1×(0.000) ≈ -1.17 ± 0.2 eV

Tl2O + Mn -> 2 Tl + MnO
Formation energies (eV): Tl2O -1.68; Mn 0.00; Tl 0.00; MnO -4.08.
ΔE = 2×(0.00) + 1×(-4.08) − 1×(-1.68) − 1×(0.00) = -2.40 ± 0.08 eV

Ce2S3 + MoS2: no products of lower energy found

---

Rb2O + Sr = 2 Rb + SrO   -2.79 ± 0.08 eV
3 H2O + 2 Sc = 3 H2 + Sc2O3   -9.88 ± 0.6 eV
2 In2S3 + 3 Zr = 4 In + 3 ZrS2   -8.27 ± 0.4 eV